Crystal structures (computed, machine-learned potential, ±6 kJ/mol per atom)

### CoCl2O8
Space group R-3 (No. 148), 33 atoms in the conventional cell
Cell: a = 4.791 Å, c = 21.251 Å
Co ×3 at 0.6667 0.3333 0.3333; neighbours 6 O at 2.08 Å
Cl ×6 at 0.6667 0.3333 0.0816; neighbours 4 O at 1.40–1.45 Å
O ×6 at 0.6667 0.3333 0.1474; neighbours 1 Cl at 1.40 Å
O ×18 at 0.9438 0.3203 0.0574; neighbours 1 Cl at 1.45 Å, 1 Co at 2.08 Å
Volume 140.8 Å³ per formula unit, formation energy -202 kJ/mol

### SrZrP2O8
Space group P-1 (No. 2), 24 atoms in the conventional cell
Cell: a = 5.116 Å, b = 7.707 Å, c = 7.847 Å, α = 92.68 °, β = 95.94 °, γ = 90.28 °
Sr ×2 at 0.6974 0.5240 0.7709; neighbours 9 O at 2.54–3.02 Å
Zr ×2 at 0.3396 0.9735 0.2775; neighbours 7 O at 2.02–2.27 Å
P ×2 at 0.1998 0.7897 0.8742; neighbours 4 O at 1.51–1.55 Å
P ×2 at 0.2142 0.2513 0.6288; neighbours 4 O at 1.49–1.57 Å
O ×2 at 0.6914 0.9174 0.4661; neighbours 1 P at 1.57 Å, 2 Zr at 2.17–2.27 Å
O ×2 at 0.9497 0.8320 0.7586; neighbours 1 P at 1.54 Å, 1 Zr at 2.12 Å, 1 Sr at 2.71 Å
O ×2 at 0.2301 0.9207 0.0259; neighbours 1 P at 1.52 Å, 1 Zr at 2.02 Å
O ×2 at 0.8097 0.3978 0.0773; neighbours 1 P at 1.51 Å, 3 Sr at 2.65–3.02 Å
O ×2 at 0.0720 0.7733 0.3322; neighbours 1 P at 1.54 Å, 1 Zr at 2.15 Å, 1 Sr at 2.71 Å
O ×2 at 0.5893 0.7579 0.2073; neighbours 1 P at 1.55 Å, 1 Zr at 2.19 Å, 1 Sr at 2.64 Å
O ×2 at 0.7390 0.5860 0.4596; neighbours 1 P at 1.49 Å, 2 Sr at 2.54–2.82 Å
O ×2 at 0.5628 0.1868 0.2301; neighbours 1 P at 1.55 Å, 1 Zr at 2.07 Å, 1 Sr at 2.60 Å
Volume 153.7 Å³ per formula unit, formation energy -3673 kJ/mol

### Mg3Si4
Space group P1 (No. 1), 14 atoms in the conventional cell
Cell: a = 5.478 Å, b = 6.270 Å, c = 8.533 Å, α = 68.95 °, β = 85.84 °, γ = 79.51 °
Mg ×1 at 0.3379 0.2739 0.2565; neighbours 5 Si at 2.63–2.85 Å, 4 Mg at 3.20–3.50 Å
Mg ×1 at 0.9103 0.1779 0.0607; neighbours 6 Si at 2.65–3.00 Å, 3 Mg at 3.14–3.50 Å
Mg ×1 at 0.4913 0.3485 0.7891; neighbours 6 Si at 2.74–2.92 Å, 5 Mg at 3.07–3.48 Å
Mg ×1 at 0.2368 0.6322 0.4513; neighbours 4 Si at 2.70–3.00 Å, 3 Mg at 3.07–3.20 Å
Mg ×1 at 0.6595 0.8015 0.8662; neighbours 6 Si at 2.68–2.95 Å, 3 Mg at 3.22–3.43 Å
Mg ×1 at 0.0691 0.1378 0.6200; neighbours 5 Si at 2.65–2.83 Å, 4 Mg at 3.19–3.48 Å
Si ×1 at 0.9584 0.4874 0.7465; neighbours 2 Si at 2.42–2.47 Å, 6 Mg at 2.71–2.90 Å
Si ×1 at 0.6538 0.7529 0.5350; neighbours 3 Si at 2.38–2.47 Å, 3 Mg at 2.75–2.95 Å
Si ×1 at 0.8233 0.3342 0.3132; neighbours 2 Si at 2.37–2.41 Å, 4 Mg at 2.65–2.85 Å
Si ×1 at 0.1602 0.7253 0.1227; neighbours 3 Si at 2.38–2.42 Å, 3 Mg at 2.66–2.80 Å
Si ×1 at 0.4356 0.9936 0.0844; neighbours 2 Si at 2.38 Å, 5 Mg at 2.63–3.00 Å
Si ×1 at 0.1816 0.7144 0.8441; neighbours 2 Si at 2.40–2.42 Å, 4 Mg at 2.65–2.82 Å
Si ×1 at 0.5745 0.1370 0.5466; neighbours 2 Si at 2.40 Å, 5 Mg at 2.66–2.83 Å
Si ×1 at 0.7611 0.7372 0.2637; neighbours 4 Si at 2.37–2.42 Å, 2 Mg at 2.91–3.00 Å
Volume 134.5 Å³ per formula unit, formation energy 33 kJ/mol

### MgFeAs2O7
Space group P1 (No. 1), 11 atoms in the conventional cell
Cell: a = 5.332 Å, b = 5.607 Å, c = 5.748 Å, α = 76.98 °, β = 82.99 °, γ = 68.32 °
Mg ×1 at 0.8851 0.5071 0.8114; neighbours 5 O at 1.94–2.11 Å
Fe ×1 at 0.0606 0.9044 0.9812; neighbours 5 O at 1.95–2.19 Å
As ×1 at 0.4314 0.3356 0.7182; neighbours 4 O at 1.66–1.74 Å
As ×1 at 0.5701 0.7099 0.3207; neighbours 4 O at 1.65–1.78 Å
O ×1 at 0.7084 0.2294 0.8758; neighbours 1 As at 1.67 Å, 1 Mg at 2.05 Å, 1 Fe at 2.11 Å
O ×1 at 0.2187 0.1770 0.7444; neighbours 1 As at 1.66 Å, 1 Mg at 2.11 Å, 1 Fe at 2.15 Å
O ×1 at 0.2177 0.6213 0.7813; neighbours 1 As at 1.68 Å, 1 Fe at 2.04 Å, 1 Mg at 2.07 Å
O ×1 at 0.2657 0.9103 0.2363; neighbours 1 As at 1.65 Å, 1 Fe at 1.95 Å
O ×1 at 0.7998 0.6721 0.0922; neighbours 1 As at 1.68 Å, 1 Mg at 1.96 Å, 1 Fe at 2.19 Å
O ×1 at 0.6915 0.7632 0.5460; neighbours 1 As at 1.65 Å, 1 Mg at 1.94 Å
O ×1 at 0.5399 0.3972 0.4201; neighbours 2 As at 1.74–1.78 Å
Volume 155.4 Å³ per formula unit, formation energy -1853 kJ/mol

### LiMnPd2
Space group Fm-3m (No. 225), 16 atoms in the conventional cell
Cell: a = 6.067 Å
Li ×4 at 0.5000 0.5000 0.5000; neighbours 8 Pd at 2.63 Å, 6 Mn at 3.03 Å
Mn ×4 at 0.0000 0.0000 0.0000; neighbours 8 Pd at 2.63 Å, 6 Li at 3.03 Å
Pd ×8 at 0.2500 0.2500 0.2500; neighbours 4 Li at 2.63 Å, 4 Mn at 2.63 Å, 6 Pd at 3.03 Å
Volume 55.8 Å³ per formula unit, formation energy -178 kJ/mol

### Sr2Cu3S2O2
Space group I4/mmm (No. 139), 18 atoms in the conventional cell
Cell: a = 3.903 Å, c = 18.105 Å
Sr ×4 at 0.0000 0.0000 0.5917; neighbours 4 O at 2.56 Å, 4 S at 3.12 Å
Cu ×2 at 0.0000 0.0000 0.0000; neighbours 4 O at 1.95 Å
Cu ×4 at 0.0000 0.5000 0.7500; neighbours 4 S at 2.41 Å
S ×4 at 0.5000 0.5000 0.6717; neighbours 4 Cu at 2.41 Å, 4 Sr at 3.12 Å
O ×4 at 0.0000 0.5000 0.5000; neighbours 2 Cu at 1.95 Å, 4 Sr at 2.56 Å
Volume 137.9 Å³ per formula unit, formation energy -1393 kJ/mol

### MgTb2Cr2O8
Space group C2 (No. 5), 26 atoms in the conventional cell
Cell: a = 6.334 Å, b = 10.170 Å, c = 6.145 Å, β = 120.88 °
Tb ×2 at 0.0000 0.1238 0.0000; neighbours 8 O at 2.33–2.48 Å
Tb ×2 at 0.0000 0.9030 0.5000; neighbours 8 O at 2.24–2.51 Å
Mg ×2 at 0.0000 0.6151 0.5000; neighbours 4 O at 1.95 Å
Cr ×2 at 0.0000 0.3504 0.5000; neighbours 4 O at 1.73–1.84 Å
Cr ×2 at 0.0000 0.6292 0.0000; neighbours 4 O at 1.75–1.78 Å
O ×4 at 0.0800 0.7174 0.8018; neighbours 1 Cr at 1.78 Å, 1 Mg at 1.95 Å, 2 Tb at 2.48–2.51 Å
O ×4 at 0.1176 0.2669 0.3391; neighbours 1 Cr at 1.73 Å, 2 Tb at 2.33–2.51 Å
O ×4 at 0.2450 0.4740 0.6589; neighbours 1 Cr at 1.84 Å, 1 Mg at 1.97 Å, 2 Tb at 2.39–2.42 Å
O ×4 at 0.2719 0.5383 0.1738; neighbours 1 Cr at 1.75 Å, 2 Tb at 2.24–2.36 Å
Volume 169.8 Å³ per formula unit, formation energy -3517 kJ/mol

### NdUCo10
Space group Pmmm (No. 47), 12 atoms in the conventional cell
Cell: a = 4.016 Å, b = 4.867 Å, c = 8.447 Å
Nd ×1 at 0.0000 0.5000 0.0000; neighbours 18 Co at 2.91–3.17 Å, 4 Nd at 4.02–4.87 Å, 4 U at 4.87 Å
U ×1 at 0.0000 0.0000 0.5000; neighbours 18 Co at 2.61–3.16 Å, 4 U at 4.02–4.87 Å, 4 Nd at 4.87 Å
Co ×2 at 0.0000 0.5000 0.3441; neighbours 9 Co at 2.40–2.75 Å, 2 U at 2.77 Å, 1 Nd at 2.91 Å
Co ×2 at 0.0000 0.0000 0.8087; neighbours 9 Co at 2.41–3.23 Å, 1 U at 2.61 Å, 2 Nd at 2.92 Å
Co ×1 at 0.5000 0.5000 0.5000; neighbours 8 Co at 2.40 Å, 4 U at 3.16 Å
Co ×1 at 0.5000 0.0000 0.0000; neighbours 8 Co at 2.46–2.58 Å, 4 Nd at 3.16 Å
Co ×4 at 0.5000 0.7495 0.2531; neighbours 8 Co at 2.41–2.47 Å, 2 U at 3.14 Å, 2 Nd at 3.17 Å
Volume 165.1 Å³ per formula unit, formation energy -93 kJ/mol